Relaxed crystal structure (calculated, from a machine-learned potential, ±0.03 eV/atom)

### BaLaNdMn3O9
Space group P321 (No. 150), 30 atoms in the conventional cell
Cell: a = 5.510 Å, c = 13.286 Å
Ba ×1; neighbours 12 O at 2.65–2.86 Å
Ba ×1; neighbours 12 O at 2.62–2.89 Å
La ×2; neighbours 12 O at 2.48–3.03 Å
Nd ×2; neighbours 12 O at 2.42–3.09 Å
Mn ×2; neighbours 6 O at 1.94–1.97 Å
Mn ×2; neighbours 6 O at 1.95 Å
Mn ×2; neighbours 6 O at 1.95–1.97 Å
O ×6; neighbours 2 Mn at 1.96 Å, 2 Nd at 2.42–3.09 Å, 1 La at 2.67 Å, 1 Ba at 2.82 Å
O ×3; neighbours 2 Mn at 1.95 Å, 2 Ba at 2.65–2.86 Å, 2 La at 2.73 Å
O ×6; neighbours 2 Mn at 1.95–1.97 Å, 2 La at 2.48–3.03 Å, 1 Nd at 2.62 Å, 1 Ba at 2.85 Å
O ×3; neighbours 2 Mn at 1.94 Å, 2 Ba at 2.62–2.89 Å, 2 Nd at 2.74 Å
Volume 174.7 Å³ per formula unit, formation energy −2.837 eV/atom
Same arrangement of atoms: BaLaPrMn3O9, BaLaSmMn3O9

Relaxed crystal structure (±0.03 eV per atom)

### MgZnV4O10
Space group Amm2 (No. 38), 32 atoms in the conventional cell
Cell: a = 11.082 Å, b = 3.657 Å, c = 9.973 Å
Mg ×2 at 0.0000 0.5000 0.6115; neighbours 6 O at 2.01–2.25 Å
V ×4 at 0.3458 0.5000 0.7016; neighbours 5 O at 1.62–1.98 Å
V ×4 at 0.1518 0.0000 0.7976; neighbours 5 O at 1.62–1.96 Å
Zn ×2 at 0.5000 0.0000 0.8901; neighbours 6 O at 2.03–2.31 Å
O ×2 at 0.0000 0.0000 0.6960; neighbours 2 V at 1.96 Å, 2 Mg at 2.01 Å
O ×2 at 0.5000 0.5000 0.8024; neighbours 2 V at 1.98 Å, 2 Zn at 2.03 Å
O ×4 at 0.8291 0.5000 0.7332; neighbours 3 V at 1.95 Å, 1 Mg at 2.25 Å
O ×4 at 0.6743 0.0000 0.7637; neighbours 3 V at 1.94 Å, 1 Zn at 2.31 Å
O ×4 at 0.3778 0.5000 0.5429; neighbours 1 V at 1.62 Å, 1 Zn at 2.04 Å
O ×4 at 0.1216 0.0000 0.9568; neighbours 1 V at 1.62 Å, 1 Mg at 2.05 Å
Volume 202.1 Å³ per formula unit, formation energy -39.98 eV per formula unit